Solid-state reactions, energies at 0 K (calculated, machine-learned potential)

3 Na2Se + 2 NdBr3 = 6 NaBr + Nd2Se3   -4.25 ± 0.5 eV
2 RbF + BeBr2 = 2 RbBr + BeF2   -3.55 ± 0.05 eV

2 MgS + HfBr4 → 2 MgBr2 + HfS2   -37 ± 5 kcal/mol
3 SrBr2 + 2 LuN → Sr3N2 + 2 LuBr3   258 ± 10 kcal/mol
MgI2 + CaCl2 → MgCl2 + CaI2   -3 ± 1 kcal/mol
3 Ag2S + Gd2Se3 → 3 Ag2Se + Gd2S3   -35 ± 10 kcal/mol
2 MgSe + HfI4 → 2 MgI2 + HfSe2   -23 ± 6 kcal/mol
6 CsI + Lu2Se3 → 3 Cs2Se + 2 LuI3   209 ± 12 kcal/mol
6 KI + Sc2O3 → 3 K2O + 2 ScI3   440 ± 7 kcal/mol
La2Te3 + 2 GdBr3 → 2 LaBr3 + Gd2Te3   -14 ± 9 kcal/mol